## Relaxed crystal structure (computed, machine-learned potential, ±0.7 kcal/mol per atom)

Li3Co3Ti2O10
Space group P-1 (No. 2), 18 atoms in the conventional cell
Cell: a = 4.904 Å, b = 4.942 Å, c = 7.584 Å, α = 72.91 °, β = 73.37 °, γ = 78.12 °
Li ×2 at 0.5186 0.7837 0.3910
Li ×1 at 0.0000 0.5000 0.5000
Ti ×2 at 0.0034 0.8752 0.6944
Co ×1 at 0.5000 0.0000 0.0000
Co ×2 at 0.9760 0.2957 0.9068
O ×2 at 0.2262 0.9583 0.8727
O ×2 at 0.7761 0.8904 0.5256
O ×2 at 0.7810 0.6728 0.9466
O ×2 at 0.2596 0.7920 0.2233
O ×2 at 0.1964 0.5233 0.6779
Volume 166.9 Å³ per formula unit, formation energy -902 kcal/mol

## Relaxed crystal structures (±0.03 eV/atom)

Li3Co4TiO8
Space group P-1 (No. 2), 16 atoms in the conventional cell
Cell: a = 5.725 Å, b = 5.832 Å, c = 5.880 Å, α = 119.26 °, β = 118.78 °, γ = 90.55 °
Li ×1; neighbours 6 O at 2.02–2.13 Å
Li ×1; neighbours 6 O at 2.11–2.29 Å
Li ×1; neighbours 6 O at 2.11–2.32 Å
Ti ×1; neighbours 6 O at 1.96–1.98 Å
Co ×1; neighbours 6 O at 2.05–2.13 Å
Co ×1; neighbours 6 O at 2.04–2.13 Å
Co ×1; neighbours 6 O at 1.94–1.97 Å
Co ×1; neighbours 6 O at 2.04–2.13 Å
O ×2; neighbours 1 Ti at 1.96 Å, 2 Co at 1.97–2.13 Å, 3 Li at 2.11–2.14 Å
O ×2; neighbours 1 Ti at 1.97 Å, 2 Li at 2.02–2.29 Å, 3 Co at 2.06 Å
O ×2; neighbours 3 Co at 1.96–2.13 Å, 1 Ti at 1.98 Å, 2 Li at 2.11 Å
O ×2; neighbours 4 Co at 1.94–2.05 Å, 2 Li at 2.08–2.32 Å
Volume 142.2 Å³ per formula unit, formation energy -1.946 eV/atom

---

Li4Co3TiO8
Space group C2/m (No. 12), 32 atoms in the conventional cell
Cell: a = 9.849 Å, b = 5.754 Å, c = 5.779 Å, β = 124.61 °
Li ×2; neighbours 6 O at 2.08–2.13 Å
Li ×2; neighbours 6 O at 2.02–2.05 Å
Li ×4; neighbours 6 O at 2.11–2.16 Å
Ti ×2; neighbours 6 O at 1.95–1.98 Å
Co ×2; neighbours 6 O at 2.02–2.07 Å
Co ×4; neighbours 6 O at 1.93–1.95 Å
O ×4; neighbours 3 Co at 1.93–2.02 Å, 3 Li at 2.05–2.16 Å
O ×4; neighbours 2 Co at 1.95 Å, 1 Ti at 1.98 Å, 3 Li at 2.08–2.13 Å
O ×8; neighbours 2 Co at 1.95–2.07 Å, 1 Ti at 1.95 Å, 3 Li at 2.02–2.13 Å
Volume 134.8 Å³ per formula unit, formation energy -2.068 eV/atom

---

Li4Co8TiO18
Space group Pmc2_1 (No. 26), 62 atoms in the conventional cell
Cell: a = 2.797 Å, b = 8.506 Å, c = 23.602 Å
Li ×2; neighbours 5 O at 2.03–2.14 Å
Li ×2; neighbours 7 O at 2.09–2.35 Å
Li ×2; neighbours 5 O at 1.99–2.42 Å
Li ×2; neighbours 6 O at 2.05–2.22 Å
Ti ×2; neighbours 6 O at 1.81–2.73 Å, 2 Ti at 2.80 Å
Co ×2; neighbours 6 O at 1.83–2.04 Å
Co ×2; neighbours 6 O at 1.84–1.91 Å
Co ×2; neighbours 6 O at 1.84–2.00 Å
Co ×2; neighbours 6 O at 1.83–1.90 Å
Co ×2; neighbours 6 O at 1.84–1.98 Å
Co ×2; neighbours 6 O at 1.83–2.09 Å
Co ×2; neighbours 6 O at 1.83–1.94 Å
Co ×2; neighbours 6 O at 1.84–1.90 Å
O ×2; neighbours 3 Co at 1.83–1.85 Å
O ×2; neighbours 4 Co at 1.90–2.09 Å
O ×2; neighbours 2 Ti at 1.89 Å, 2 Li at 2.08 Å
O ×2; neighbours 3 Co at 1.88–1.91 Å, 2 Li at 2.10 Å
O ×2; neighbours 3 Co at 1.83–1.88 Å, 2 Li at 2.13 Å
O ×2; neighbours 3 Co at 1.83 Å, 2 Li at 2.05–2.35 Å
O ×2; neighbours 3 Co at 1.85–1.88 Å, 2 Li at 2.03 Å
O ×2; neighbours 3 Co at 1.84–1.89 Å, 2 Li at 2.09 Å
O ×2; neighbours 3 Co at 1.88–2.00 Å, 1 Ti at 2.73 Å
O ×2; neighbours 3 Co at 1.84 Å, 1 Li at 2.14 Å
O ×2; neighbours 2 Co at 1.84 Å, 2 Li at 2.00 Å
O ×2; neighbours 2 Ti at 1.97 Å, 1 Co at 1.98 Å, 2 Li at 2.15 Å
O ×2; neighbours 3 Co at 1.83 Å
O ×2; neighbours 3 Co at 1.90–1.96 Å, 1 Li at 2.05 Å
O ×2; neighbours 3 Co at 1.89 Å, 2 Li at 1.99 Å
O ×2; neighbours 3 Co at 1.84–1.88 Å, 2 Li at 2.22 Å
O ×2; neighbours 3 Co at 1.85–1.88 Å
O ×2; neighbours 1 Ti at 1.81 Å, 2 Co at 1.94 Å, 1 Li at 2.42 Å
Volume 280.8 Å³ per formula unit, formation energy -1.553 eV/atom

---

Li2Co3TiO8
Space group P4_332 (No. 212), 56 atoms in the conventional cell
Cell: a = 8.027 Å
Li ×8; neighbours 4 O at 1.89–1.92 Å
Ti ×4; neighbours 6 O at 1.96 Å
Co ×12; neighbours 6 O at 1.88–1.91 Å
O ×24; neighbours 2 Co at 1.90 Å, 1 Li at 1.92 Å, 1 Ti at 1.96 Å
O ×8; neighbours 3 Co at 1.88 Å, 1 Li at 1.89 Å
Volume 129.3 Å³ per formula unit, formation energy -1.928 eV/atom

---

Li3Co3Ti6O16
Space group P2_1 (No. 4), 56 atoms in the conventional cell
Cell: a = 8.345 Å, b = 8.365 Å, c = 8.365 Å, β = 90.06 °
Li ×2; neighbours 4 O at 1.98 Å
Li ×2; neighbours 6 O at 2.09–2.14 Å
Li ×2; neighbours 6 O at 2.08–2.14 Å
Ti ×2; neighbours 6 O at 1.87–2.04 Å
Ti ×2; neighbours 6 O at 1.84–2.08 Å
Ti ×2; neighbours 6 O at 1.86–2.06 Å
Ti ×2; neighbours 6 O at 1.89–2.07 Å
Ti ×2; neighbours 6 O at 1.97–2.08 Å
Ti ×2; neighbours 6 O at 1.84–2.11 Å
Co ×2; neighbours 4 O at 1.96 Å
Co ×2; neighbours 4 O at 1.94–1.97 Å
Co ×2; neighbours 4 O at 1.95–1.97 Å
O ×2; neighbours 2 Ti at 1.91–1.99 Å, 1 Co at 1.97 Å, 1 Li at 2.12 Å
O ×2; neighbours 1 Li at 1.99 Å, 3 Ti at 2.00–2.02 Å
O ×2; neighbours 2 Ti at 1.84–1.95 Å, 2 Li at 1.99–2.14 Å
O ×2; neighbours 2 Ti at 1.92–1.99 Å, 1 Co at 1.97 Å, 1 Li at 2.09 Å
O ×2; neighbours 2 Ti at 1.84–1.97 Å, 2 Li at 1.98–2.11 Å
O ×2; neighbours 2 Ti at 1.89–2.01 Å, 1 Co at 1.97 Å, 1 Li at 2.12 Å
O ×2; neighbours 2 Ti at 1.86–1.93 Å, 2 Li at 1.98–2.14 Å
O ×2; neighbours 1 Co at 1.97 Å, 3 Ti at 2.04–2.08 Å
O ×2; neighbours 2 Ti at 1.92–1.98 Å, 1 Co at 1.96 Å, 1 Li at 2.09 Å
O ×2; neighbours 2 Ti at 1.87–2.07 Å, 1 Co at 1.96 Å, 1 Li at 2.09 Å
O ×2; neighbours 1 Co at 1.97 Å, 3 Ti at 1.98–2.11 Å
O ×2; neighbours 2 Ti at 1.95 Å, 1 Co at 1.96 Å, 1 Li at 2.08 Å
O ×2; neighbours 1 Co at 1.97 Å, 3 Ti at 2.01–2.08 Å
O ×2; neighbours 2 Ti at 1.92–2.00 Å, 1 Co at 1.95 Å, 1 Li at 2.11 Å
O ×2; neighbours 2 Ti at 1.90–1.99 Å, 1 Co at 1.94 Å, 1 Li at 2.12 Å
O ×2; neighbours 2 Ti at 1.89–2.03 Å, 1 Co at 1.96 Å, 1 Li at 2.11 Å
Volume 292.0 Å³ per formula unit, formation energy -2.730 eV/atom

---

Li5Co3Ti4O16
Space group P1 (No. 1), 56 atoms in the conventional cell
Cell: a = 8.208 Å, b = 8.288 Å, c = 8.306 Å, α = 89.63 °, β = 89.92 °, γ = 89.80 °
Li ×1; neighbours 6 O at 1.99–2.22 Å
Li ×1; neighbours 4 O at 1.88–2.03 Å
Li ×1; neighbours 4 O at 1.89–2.02 Å
Li ×1; neighbours 6 O at 2.05–2.09 Å
Li ×1; neighbours 6 O at 1.98–2.17 Å
Li ×1; neighbours 6 O at 1.99–2.18 Å
Li ×1; neighbours 6 O at 2.03–2.15 Å
Li ×1; neighbours 6 O at 2.06–2.15 Å
Li ×1; neighbours 6 O at 1.95–2.24 Å
Li ×1; neighbours 6 O at 1.93–2.16 Å
Ti ×1; neighbours 6 O at 1.86–2.09 Å, 1 Ti at 2.82 Å
Ti ×1; neighbours 6 O at 1.88–2.02 Å, 1 Ti at 2.82 Å
Ti ×1; neighbours 6 O at 1.75–2.25 Å
Ti ×1; neighbours 6 O at 1.82–2.11 Å
Ti ×1; neighbours 6 O at 1.83–2.12 Å, 1 Ti at 2.81 Å
Ti ×1; neighbours 6 O at 1.86–2.06 Å, 1 Ti at 2.81 Å
Ti ×1; neighbours 6 O at 1.83–2.13 Å
Ti ×1; neighbours 6 O at 1.84–2.12 Å
Co ×1; neighbours 4 O at 1.73–1.94 Å
Co ×1; neighbours 4 O at 1.80–1.95 Å
Co ×1; neighbours 4 O at 1.83–1.90 Å
Co ×1; neighbours 4 O at 1.72–1.91 Å
Co ×1; neighbours 4 O at 1.75–1.87 Å
Co ×1; neighbours 4 O at 1.77–1.90 Å
O ×1; neighbours 2 Ti at 1.88 Å, 2 Li at 1.98–2.04 Å
O ×1; neighbours 1 Ti at 1.75 Å, 3 Li at 1.89–1.99 Å
O ×1; neighbours 1 Ti at 1.75 Å, 3 Li at 1.88–1.99 Å
O ×1; neighbours 2 Ti at 1.88 Å, 2 Li at 1.97–2.06 Å
O ×1; neighbours 1 Co at 1.83 Å, 2 Ti at 2.02–2.25 Å, 1 Li at 2.09 Å
O ×1; neighbours 1 Co at 1.91 Å, 2 Ti at 1.99 Å, 1 Li at 2.11 Å
O ×1; neighbours 1 Co at 1.90 Å, 2 Ti at 1.91–2.07 Å, 1 Li at 2.22 Å
O ×1; neighbours 1 Co at 1.94 Å, 3 Ti at 2.02–2.22 Å
O ×1; neighbours 1 Co at 1.95 Å, 3 Ti at 2.09–2.12 Å
O ×1; neighbours 1 Co at 1.89 Å, 2 Ti at 1.99–2.02 Å, 1 Li at 2.08 Å
O ×1; neighbours 1 Co at 1.91 Å, 2 Ti at 1.98–2.04 Å, 1 Li at 2.09 Å
O ×1; neighbours 1 Co at 1.90 Å, 2 Ti at 2.00–2.02 Å, 1 Li at 2.17 Å
O ×1; neighbours 2 Ti at 1.83–1.94 Å, 2 Li at 2.01–2.16 Å
O ×1; neighbours 2 Ti at 1.82–1.94 Å, 2 Li at 2.02–2.08 Å
O ×1; neighbours 2 Ti at 1.87–1.89 Å, 2 Li at 2.03–2.05 Å
O ×1; neighbours 2 Ti at 1.88–1.90 Å, 2 Li at 2.01–2.12 Å
O ×1; neighbours 1 Co at 1.91 Å, 3 Ti at 2.06–2.13 Å
O ×1; neighbours 1 Co at 1.83 Å, 1 Ti at 1.86 Å, 2 Li at 2.09 Å
O ×1; neighbours 1 Co at 1.80 Å, 1 Ti at 1.91 Å, 2 Li at 2.05–2.08 Å
O ×1; neighbours 1 Co at 1.87 Å, 2 Ti at 2.04–2.06 Å, 1 Li at 2.09 Å
O ×1; neighbours 1 Co at 1.84 Å, 1 Ti at 1.84 Å, 2 Li at 2.06–2.18 Å
O ×1; neighbours 1 Ti at 1.83 Å, 1 Co at 1.85 Å, 2 Li at 2.16 Å
O ×1; neighbours 1 Co at 1.80 Å, 1 Ti at 1.91 Å, 2 Li at 2.03–2.17 Å
O ×1; neighbours 1 Co at 1.83 Å, 1 Ti at 1.87 Å, 2 Li at 2.10–2.13 Å
O ×1; neighbours 1 Co at 1.77 Å, 1 Ti at 2.03 Å, 2 Li at 2.15–2.17 Å
O ×1; neighbours 1 Co at 1.73 Å, 3 Li at 1.99–2.10 Å
O ×1; neighbours 1 Co at 1.79 Å, 1 Ti at 1.97 Å, 2 Li at 2.07–2.14 Å
O ×1; neighbours 1 Co at 1.73 Å, 3 Li at 1.98–2.06 Å
O ×1; neighbours 1 Co at 1.72 Å, 3 Li at 2.07–2.16 Å
O ×1; neighbours 1 Co at 1.78 Å, 1 Ti at 1.96 Å, 2 Li at 2.06–2.15 Å
O ×1; neighbours 1 Co at 1.83 Å, 1 Ti at 1.86 Å, 2 Li at 2.07–2.15 Å
O ×1; neighbours 1 Co at 1.75 Å, 1 Ti at 2.05 Å, 2 Li at 2.14–2.24 Å
Volume 282.5 Å³ per formula unit, formation energy -2.279 eV/atom